Mixtures of solids and their lowest-energy products at 0 K (calculated)

Pr2O3 + 3 Al -> PrAl2 + PrAlO3   −39 ± 4 kcal/mol
NbF5 + LuF3: no products of lower energy found

---

As2O5 + Os ⟶ As2O3 + OsO2   -38 ± 15 kJ/mol
CF4 + ZrF4: no products of lower energy found
MnF2 + HF: no products of lower energy found